# Relaxed crystal structure (computed, ±0.05 eV per atom)

Ca3Pt2
Space group R-3 (No. 148), 45 atoms in the conventional cell
Cell: a = 8.764 Å, c = 16.796 Å
Ca ×3 at 0.6667 0.3333 0.3333; neighbours 6 Pt at 3.06 Å, 8 Ca at 3.36–3.49 Å
Ca ×18 at 0.5856 0.9264 0.2607; neighbours 5 Pt at 2.95–3.25 Å, 11 Ca at 3.49–4.12 Å
Ca ×6 at 0.3333 0.6667 0.4665; neighbours 6 Pt at 2.87–3.04 Å, 10 Ca at 3.36–4.12 Å
Pt ×18 at 0.7218 0.6472 0.2325; neighbours 1 Pt at 2.86 Å, 8 Ca at 2.87–3.25 Å
Volume 124.1 Å³ per formula unit, formation energy -3.55 eV per formula unit
Same arrangement of atoms: Ce3Rh2, La3Pt2, Eu3Pt2, Ca3Pd2


# Relaxed crystal structures (±5 kJ/mol per atom)

### CaPt5
Space group P6/mmm (No. 191), 6 atoms in the conventional cell
Cell: a = 5.314 Å, c = 4.363 Å
Ca ×1 at 0.0000 0.0000 0.0000; neighbours 18 Pt at 3.07–3.44 Å, 2 Ca at 4.36 Å
Pt ×2 at 0.3333 0.6667 0.0000; neighbours 9 Pt at 2.67–3.07 Å, 3 Ca at 3.07 Å
Pt ×3 at 0.5000 0.0000 0.5000; neighbours 8 Pt at 2.66 Å, 4 Ca at 3.44 Å
Volume 106.7 Å³ per formula unit, formation energy -243 kJ/mol
Same arrangement of atoms: NdFe5, HoCu5, TmNi5, SrAu5

### Ca4Pt
Space group I-42d (No. 122), 20 atoms in the conventional cell
Cell: a = 9.170 Å, c = 8.144 Å
Ca ×16 at 0.4783 0.8043 0.4259; neighbours 2 Pt at 2.86–3.20 Å, 11 Ca at 3.39–4.27 Å
Pt ×4 at 0.0000 0.5000 0.2500; neighbours 8 Ca at 2.86–3.20 Å
Volume 171.2 Å³ per formula unit, formation energy -185 kJ/mol

### CaPtSi
Space group P2_13 (No. 198), 12 atoms in the conventional cell
Cell: a = 6.317 Å
Ca ×4 at 0.6266 0.3734 0.8734; neighbours 7 Pt at 3.15–3.71 Å, 4 Si at 3.19–3.22 Å, 6 Ca at 3.87 Å
Si ×4 at 0.1675 0.3325 0.6675; neighbours 3 Pt at 2.30 Å, 4 Ca at 3.19–3.22 Å
Pt ×4 at 0.5786 0.9214 0.0786; neighbours 3 Si at 2.30 Å, 7 Ca at 3.15–3.71 Å
Volume 63.0 Å³ per formula unit, formation energy -255 kJ/mol

### Ca10Pt7Si3
Space group P6_3/mcm (No. 193), 40 atoms in the conventional cell
Cell: a = 8.738 Å, c = 13.792 Å
Ca ×12 at 0.7406 0.7406 0.3940; neighbours 5 Pt at 2.92–3.12 Å, 2 Si at 3.10 Å, 9 Ca at 3.59–3.97 Å
Ca ×4 at 0.3333 0.6667 0.5000; neighbours 6 Pt at 2.97 Å, 8 Ca at 3.45–3.59 Å
Ca ×4 at 0.6667 0.3333 0.2500; neighbours 3 Si at 3.15 Å, 6 Pt at 3.38 Å, 8 Ca at 3.45–3.84 Å
Si ×6 at 0.2833 0.2833 0.2500; neighbours 3 Pt at 2.36–2.48 Å, 6 Ca at 3.10–3.15 Å
Pt ×2 at 0.0000 0.0000 0.2500; neighbours 3 Si at 2.48 Å, 6 Ca at 3.01 Å
Pt ×12 at 0.4069 0.4069 0.4022; neighbours 1 Si at 2.36 Å, 8 Ca at 2.92–3.38 Å, 1 Pt at 3.15 Å
Volume 455.9 Å³ per formula unit, formation energy -1572 kJ/mol

### CaPtSi
Space group P2_1/c (No. 14), 12 atoms in the conventional cell
Cell: a = 5.881 Å, b = 5.784 Å, c = 7.687 Å, β = 117.13 °
Ca ×4 at 0.2047 0.1267 0.8858; neighbours 6 Pt at 2.93–3.41 Å, 6 Si at 3.01–3.46 Å, 6 Ca at 3.43–4.10 Å
Si ×4 at 0.2305 0.6209 0.0515; neighbours 3 Pt at 2.36–2.44 Å, 6 Ca at 3.01–3.46 Å
Pt ×4 at 0.3786 0.6082 0.8095; neighbours 3 Si at 2.36–2.44 Å, 1 Pt at 2.89 Å, 6 Ca at 2.93–3.41 Å
Volume 58.2 Å³ per formula unit, formation energy -260 kJ/mol

### CaPtSi
Space group Pnma (No. 62), 12 atoms in the conventional cell
Cell: a = 7.101 Å, b = 4.323 Å, c = 7.197 Å
Ca ×4 at 0.0038 0.2500 0.6888; neighbours 6 Pt at 2.97–3.24 Å, 6 Si at 3.00–3.23 Å, 6 Ca at 3.47–4.32 Å
Si ×4 at 0.3253 0.7500 0.5830; neighbours 4 Pt at 2.50–2.60 Å, 6 Ca at 3.00–3.23 Å
Pt ×4 at 0.1909 0.7500 0.9044; neighbours 4 Si at 2.50–2.60 Å, 6 Ca at 2.97–3.24 Å
Volume 55.2 Å³ per formula unit, formation energy -249 kJ/mol

### Ca2Pt3Sn5
Space group Pnma (No. 62), 40 atoms in the conventional cell
Cell: a = 7.317 Å, b = 4.439 Å, c = 26.245 Å
Ca ×4 at 0.2512 0.7500 0.4233; neighbours 10 Sn at 3.18–3.64 Å, 6 Pt at 3.19–3.85 Å
Ca ×4 at 0.2879 0.7500 0.7276; neighbours 6 Pt at 2.91–3.85 Å, 8 Sn at 3.13–3.38 Å, 2 Ca at 3.84 Å
Sn ×4 at 0.4630 0.2500 0.0434; neighbours 3 Pt at 2.72–2.77 Å, 4 Sn at 3.00–3.23 Å, 3 Ca at 3.18–3.52 Å
Sn ×4 at 0.0389 0.2500 0.0432; neighbours 4 Pt at 2.67–2.84 Å, 5 Sn at 3.10–3.43 Å, 3 Ca at 3.18–3.50 Å
Sn ×4 at 0.3764 0.7500 0.2981; neighbours 4 Pt at 2.73–2.78 Å, 3 Sn at 3.06–3.33 Å, 5 Ca at 3.13–3.41 Å
Sn ×4 at 0.7909 0.2500 0.8690; neighbours 4 Pt at 2.75–2.90 Å, 3 Sn at 3.06–3.43 Å, 3 Ca at 3.37–3.64 Å
Sn ×4 at 0.9125 0.7500 0.6524; neighbours 3 Pt at 2.63–2.72 Å, 3 Sn at 3.00–3.33 Å, 4 Ca at 3.21–3.38 Å
Pt ×4 at 0.9966 0.7500 0.3005; neighbours 5 Sn at 2.63–2.78 Å, 5 Ca at 3.13–3.72 Å
Pt ×4 at 0.7442 0.2500 0.9730; neighbours 7 Sn at 2.72–2.84 Å, 3 Ca at 3.51–3.85 Å
Pt ×4 at 0.9576 0.2500 0.1425; neighbours 6 Sn at 2.67–2.90 Å, 4 Ca at 2.91–3.85 Å
Volume 213.1 Å³ per formula unit, formation energy -719 kJ/mol

### CaTmPt2
Space group Fm-3m (No. 225), 16 atoms in the conventional cell
Cell: a = 6.845 Å
Ca ×4 at 0.0000 0.5000 0.5000; neighbours 8 Pt at 2.96 Å, 6 Tm at 3.42 Å
Tm ×4 at 0.5000 0.0000 0.0000; neighbours 8 Pt at 2.96 Å, 6 Ca at 3.42 Å
Pt ×8 at 0.7500 0.7500 0.7500; neighbours 4 Tm at 2.96 Å, 4 Ca at 2.96 Å
Volume 80.2 Å³ per formula unit, formation energy -375 kJ/mol
Same arrangement of atoms: Mg2YbEu, SrMgHg2, SrCdHg2, LaYZn2